Relaxed crystal structures (calculated, ±0.05 eV per atom)

### Ce3Si2S8Cl
Space group C2/c (No. 15), 56 atoms in the conventional cell
Cell: a = 15.440 Å, b = 7.688 Å, c = 10.915 Å, β = 96.74 °
Ce ×8 at 0.6922 0.3803 0.6861
Ce ×4 at 0.0000 0.3818 0.7500
Si ×8 at 0.6603 0.0306 0.0300
S ×8 at 0.6474 0.2489 0.1422
S ×8 at 0.7857 0.9246 0.0842
S ×8 at 0.5639 0.8431 0.0520
S ×8 at 0.6481 0.0903 0.8405
Cl ×4 at 0.5000 0.4981 0.2500
Volume 321.7 Å³ per formula unit, formation energy -25.56 eV per formula unit

---

### ZnCuH3ClO3
Space group P2_1/m (No. 11), 18 atoms in the conventional cell
Cell: a = 5.478 Å, b = 6.372 Å, c = 5.653 Å, β = 91.55 °
Zn ×2 at 0.0127 0.7500 0.4760
Cu ×2 at 0.5000 0.5000 0.5000
H ×2 at 0.4014 0.7500 0.8198
H ×4 at 0.8091 0.5479 0.8215
Cl ×2 at 0.6977 0.7500 0.1452
O ×2 at 0.3644 0.7500 0.6516
O ×4 at 0.8213 0.5175 0.6547
Volume 98.6 Å³ per formula unit, formation energy -11.03 eV per formula unit

---

### MgMo3
Space group Fm-3m (No. 225), 16 atoms in the conventional cell
Cell: a = 6.333 Å
Mg ×4 at 0.5000 0.0000 0.0000
Mo ×8 at 0.7500 0.7500 0.7500
Mo ×4 at 0.0000 0.0000 0.0000
Volume 63.5 Å³ per formula unit, formation energy 1.75 eV per formula unit
Same arrangement of atoms: NaTa3, Rb3Th, Ni3Al, Cu3Al

---

### BaZn5
Space group Cmcm (No. 63), 24 atoms in the conventional cell
Cell: a = 10.722 Å, b = 8.423 Å, c = 5.319 Å
Ba ×4 at 0.5000 0.6679 0.7500
Zn ×8 at 0.2062 0.5000 0.0000
Zn ×4 at 0.5000 0.9235 0.2500
Zn ×8 at 0.6908 0.7272 0.2500
Volume 120.1 Å³ per formula unit, formation energy -1.37 eV per formula unit

---

Relaxed crystal structures (±1.2 kcal/mol per atom)

### CeClO
Space group P4/nmm (No. 129), 6 atoms in the conventional cell, origin choice 2
Cell: a = 4.042 Å, c = 6.810 Å
Ce ×2 at 0.7500 0.7500 0.8237; neighbours 4 O at 2.35 Å, 6 Cl at 3.09–3.72 Å
Cl ×2 at 0.2500 0.2500 0.6300; neighbours 6 Ce at 3.09–3.72 Å
O ×2 at 0.7500 0.2500 0.0000; neighbours 4 Ce at 2.35 Å
Volume 55.6 Å³ per formula unit, formation energy -243 kcal/mol

### Hg3F
Space group Fm-3m (No. 225), 16 atoms in the conventional cell
Cell: a = 6.743 Å
Hg ×8 at 0.2500 0.7500 0.7500; neighbours 4 Hg at 2.92 Å
Hg ×4 at 0.5000 0.0000 0.0000; neighbours 8 Hg at 2.92 Å
F ×4 at 0.5000 0.0000 0.5000
Volume 76.6 Å³ per formula unit, formation energy -41 kcal/mol

### Hf2Nb3Ge4
Space group Pnma (No. 62), 36 atoms in the conventional cell
Cell: a = 6.782 Å, b = 13.153 Å, c = 6.903 Å
Hf ×8 at 0.9888 0.4090 0.6745; neighbours 7 Ge at 2.75–2.94 Å, 7 Nb at 3.20–3.72 Å, 4 Hf at 3.40–4.18 Å
Nb ×8 at 0.1581 0.3751 0.1662; neighbours 6 Ge at 2.56–2.75 Å, 5 Nb at 2.96–3.58 Å, 5 Hf at 3.20–3.72 Å
Nb ×4 at 0.3335 0.2500 0.4932; neighbours 6 Ge at 2.64–2.77 Å, 4 Nb at 2.96–3.04 Å, 4 Hf at 3.28–3.38 Å
Ge ×8 at 0.1827 0.5400 0.9613; neighbours 4 Nb at 2.56–2.77 Å, 1 Ge at 2.74 Å, 4 Hf at 2.75–2.94 Å
Ge ×4 at 0.9599 0.2500 0.3882; neighbours 1 Ge at 2.57 Å, 6 Nb at 2.62–2.77 Å, 2 Hf at 2.88 Å
Ge ×4 at 0.1914 0.2500 0.8496; neighbours 1 Ge at 2.57 Å, 4 Nb at 2.64–2.75 Å, 4 Hf at 2.78–2.91 Å
Volume 153.9 Å³ per formula unit, formation energy -155 kcal/mol

### Li3FeHP2O8
Space group P1 (No. 1), 15 atoms in the conventional cell
Cell: a = 4.954 Å, b = 4.996 Å, c = 6.130 Å, α = 89.16 °, β = 89.60 °, γ = 67.42 °
Li ×1 at 0.3780 0.2281 0.2479; neighbours 4 O at 1.93–2.28 Å
Li ×1 at 0.0110 0.0091 0.5075; neighbours 6 O at 2.05–2.28 Å
Li ×1 at 0.6127 0.7789 0.7572; neighbours 4 O at 1.92–2.27 Å
Fe ×1 at 0.0023 0.9990 0.9975; neighbours 6 O at 2.04–2.19 Å
P ×1 at 0.3606 0.3550 0.7517; neighbours 4 O at 1.53–1.55 Å
P ×1 at 0.6406 0.6350 0.2415; neighbours 4 O at 1.52–1.60 Å
H ×1 at 0.9699 0.5292 0.4933; neighbours 1 O at 1.04 Å
O ×1 at 0.2463 0.2430 0.9511; neighbours 1 P at 1.53 Å, 1 Li at 1.93 Å, 1 Fe at 2.04 Å
O ×1 at 0.2282 0.2816 0.5441; neighbours 1 P at 1.55 Å, 2 Li at 1.94–2.05 Å
O ×1 at 0.6944 0.1952 0.7409; neighbours 1 P at 1.54 Å, 2 Li at 2.06–2.27 Å, 1 Fe at 2.15 Å
O ×1 at 0.7328 0.3065 0.2384; neighbours 1 P at 1.53 Å, 2 Li at 1.94–2.28 Å, 1 Fe at 2.19 Å
O ×1 at 0.2701 0.6859 0.7608; neighbours 1 P at 1.54 Å, 2 Li at 1.92–2.24 Å, 1 Fe at 2.18 Å
O ×1 at 0.3119 0.8005 0.2611; neighbours 1 P at 1.52 Å, 2 Li at 2.10–2.28 Å, 1 Fe at 2.18 Å
O ×1 at 0.7784 0.7054 0.4572; neighbours 1 H at 1.04 Å, 1 P at 1.60 Å, 2 Li at 1.99–2.26 Å
O ×1 at 0.7628 0.7476 0.0499; neighbours 1 P at 1.52 Å, 1 Li at 1.93 Å, 1 Fe at 2.05 Å
Volume 140.1 Å³ per formula unit, formation energy -814 kcal/mol

---

Median bond lengths in relaxed crystals

{"bond": "Ce(III)–Cl", "neighbours": "6", "average length, median (Å)": "2.71", "average length, middle 80% (Å)": "2.70–2.72", "crystals": "16", "example": "Rb3CeCl6"}